## Crystal structure (calculated, from a machine-learned potential, ±3 kJ/mol per atom)

PrSF
Space group P4/nmm (No. 129), 6 atoms in the conventional cell, origin choice 2
Cell: a = 3.930 Å, c = 6.870 Å
Pr ×2 at 0.2500 0.2500 0.7699
S ×2 at 0.7500 0.7500 0.6489
F ×2 at 0.7500 0.2500 0.0000
Volume 53.1 Å³ per formula unit, formation energy −971 kJ/mol
Same arrangement of atoms: PrTeCl